Relaxed crystal structures (computed, ±0.03 eV/atom)

Cu2Pb5CS3O21
Space group Pmn2_1 (No. 31), 64 atoms in the conventional cell
Cell: a = 20.262 Å, b = 7.079 Å, c = 6.147 Å
Cu ×4 at 0.2508 0.9947 0.1862
Pb ×2 at 0.5000 0.5360 0.9773
Pb ×4 at 0.4123 0.9119 0.4549
Pb ×4 at 0.3342 0.3892 0.4152
C ×2 at 0.5000 0.3322 0.4225
S ×4 at 0.3391 0.6154 0.9369
S ×2 at 0.5000 0.0828 0.9614
O ×4 at 0.1700 0.8962 0.1302
O ×4 at 0.3326 0.0863 0.2469
O ×4 at 0.2714 0.8727 0.4395
O ×4 at 0.4413 0.2044 0.9657
O ×2 at 0.5000 0.9555 0.7682
O ×2 at 0.5000 0.9510 0.1532
O ×4 at 0.2918 0.7731 0.9263
O ×4 at 0.3028 0.4393 0.9715
O ×4 at 0.3791 0.6087 0.7351
O ×4 at 0.3860 0.6455 0.1213
O ×4 at 0.4449 0.2474 0.4565
O ×2 at 0.5000 0.5047 0.3553
Volume 440.9 Å³ per formula unit, formation energy -1.100 eV/atom

SrCa7Mn8O22
Space group P1 (No. 1), 152 atoms in the conventional cell
Cell: a = 10.642 Å, b = 10.668 Å, c = 15.210 Å, α = 90.05 °, β = 90.29 °, γ = 90.63 °
Sr: neighbours 8 to 11 O at 2.37–3.34 Å
Ca: neighbours 6 to 12 O at 2.23–3.15 Å
Mn: neighbours 4 to 6 O at 1.79–2.42 Å
O: neighbours 2 Mn at 1.79–2.42 Å, 0 to 4 Ca at 2.23–3.15 Å, 0 to 3 Sr at 2.37–3.34 Å
Volume 431.7 Å³ per formula unit, formation energy -2.538 eV/atom

Er2O3
Space group C2/m (No. 12), 30 atoms in the conventional cell
Cell: a = 13.802 Å, b = 3.445 Å, c = 8.519 Å, β = 100.16 °
Er ×4 at 0.0325 0.5000 0.8140
Er ×4 at 0.3095 0.5000 0.8628
Er ×4 at 0.3646 0.5000 0.5128
O ×4 at 0.2074 0.5000 0.6231
O ×4 at 0.4709 0.5000 0.3432
O ×4 at 0.1745 0.5000 0.9693
O ×2 at 0.0000 0.0000 0.0000
O ×4 at 0.3722 0.0000 0.7180
Volume 66.4 Å³ per formula unit, formation energy -3.904 eV/atom

---

Relaxed crystal structures (±0.05 eV/atom)

### Ba8Mn3N9
Space group P2_1/c (No. 14), 80 atoms in the conventional cell
Cell: a = 7.939 Å, b = 11.092 Å, c = 19.589 Å, β = 105.07 °
Ba ×4 at 0.0213 0.8720 0.5774
Ba ×4 at 0.0101 0.1265 0.0887
Ba ×4 at 0.2232 0.8624 0.2227
Ba ×4 at 0.2395 0.3857 0.2333
Ba ×4 at 0.2907 0.3742 0.4416
Ba ×4 at 0.4368 0.1275 0.3575
Ba ×4 at 0.4995 0.1234 0.1466
Ba ×4 at 0.6876 0.3717 0.0525
Mn ×4 at 0.0530 0.1377 0.2568
Mn ×4 at 0.2980 0.8729 0.0630
Mn ×4 at 0.2903 0.3784 0.0691
N ×4 at 0.0785 0.3739 0.0754
N ×4 at 0.1034 0.2433 0.3249
N ×4 at 0.3327 0.1190 0.4855
N ×4 at 0.0894 0.8828 0.0673
N ×4 at 0.2343 0.1110 0.2217
N ×4 at 0.4718 0.3793 0.1426
N ×4 at 0.5327 0.3683 0.3572
N ×4 at 0.6458 0.1280 0.0154
N ×4 at 0.8363 0.1149 0.2079
Volume 416.4 Å³ per formula unit, formation energy −0.681 eV/atom

---

### BaMg5La7Nb3O24
Space group P1 (No. 1), 40 atoms in the conventional cell
Cell: a = 5.617 Å, b = 9.702 Å, c = 9.757 Å, α = 99.46 °, β = 90.38 °, γ = 106.77 °
Ba ×1 at 0.3139 0.6243 0.4346
La ×1 at 0.4480 0.9005 0.8209
La ×1 at 0.9328 0.8797 0.3218
La ×1 at 0.1624 0.3555 0.0465
La ×1 at 0.6816 0.3642 0.5849
La ×1 at 0.8082 0.6047 0.9295
La ×1 at 0.0757 0.1339 0.6967
La ×1 at 0.5606 0.1352 0.1735
Mg ×1 at 0.9921 0.9955 0.0005
Mg ×1 at 0.5009 0.0024 0.5019
Mg ×1 at 0.6231 0.2510 0.8774
Mg ×1 at 0.7502 0.4983 0.2476
Mg ×1 at 0.2537 0.5042 0.7516
Nb ×1 at 0.8781 0.7481 0.6275
Nb ×1 at 0.3724 0.7512 0.1222
Nb ×1 at 0.1225 0.2507 0.3745
O ×1 at 0.1503 0.8975 0.5584
O ×1 at 0.9642 0.8449 0.8232
O ×1 at 0.8046 0.6548 0.4271
O ×1 at 0.6595 0.8754 0.6082
O ×1 at 0.6085 0.6389 0.1470
O ×1 at 0.3879 0.3799 0.2870
O ×1 at 0.6357 0.9033 0.0498
O ×1 at 0.4801 0.8623 0.3140
O ×1 at 0.2911 0.6631 0.9256
O ×1 at 0.8856 0.3634 0.3611
O ×1 at 0.0988 0.6022 0.1796
O ×1 at 0.1406 0.8720 0.1111
O ×1 at 0.9119 0.3975 0.8026
O ×1 at 0.0839 0.6263 0.6561
O ×1 at 0.8518 0.1224 0.8961
O ×1 at 0.7337 0.3536 0.0751
O ×1 at 0.5154 0.1466 0.6773
O ×1 at 0.4057 0.3841 0.8548
O ×1 at 0.5996 0.6006 0.6908
O ×1 at 0.3365 0.1047 0.9535
O ×1 at 0.3402 0.1236 0.3902
O ×1 at 0.2294 0.3518 0.5673
O ×1 at 0.0049 0.1395 0.1857
O ×1 at 0.8597 0.1055 0.4579
Volume 501.4 Å³ per formula unit, formation energy −3.428 eV/atom

---

### MgNiMn3O8
Space group R-3m (No. 166), 39 atoms in the conventional cell
Cell: a = 5.767 Å, c = 14.296 Å
Mg ×3 at 0.3333 0.6667 0.6667
Mn ×9 at 0.3333 0.1667 0.6667
Ni ×3 at 0.0000 0.0000 0.5000
O ×18 at 0.5120 0.0241 0.7370
O ×6 at 0.6667 0.3333 0.5984
Volume 137.3 Å³ per formula unit, formation energy −1.940 eV/atom
Same arrangement of atoms: LiCo3FeO8, MgMn3FeO8, MgCo3CrO8, LiTi3VO8

---

### Dy2Bi2O7
Space group Cm (No. 8), 44 atoms in the conventional cell
Cell: a = 13.066 Å, b = 7.771 Å, c = 7.375 Å, β = 124.31 °
Dy ×4 at 0.6338 0.7586 0.1339
Dy ×2 at 0.8744 0.0000 0.1194
Dy ×2 at 0.8758 0.0000 0.6285
Bi ×4 at 0.6184 0.7570 0.6182
Bi ×2 at 0.3673 0.0000 0.0982
Bi ×2 at 0.3671 0.0000 0.6371
O ×4 at 0.4868 0.7709 0.2821
O ×4 at 0.7384 0.2505 0.5165
O ×2 at 0.7006 0.0000 0.7012
O ×4 at 0.4866 0.7723 0.6909
O ×2 at 0.0039 0.0000 0.0034
O ×2 at 0.2845 0.0000 0.2850
O ×2 at 0.5322 0.0000 0.0324
O ×4 at 0.7383 0.2513 0.9598
O ×2 at 0.7774 0.0000 0.2769
O ×2 at 0.0621 0.0000 0.5646
Volume 154.6 Å³ per formula unit, formation energy −2.315 eV/atom

---

### Sn3P3O13
Space group P2_1/m (No. 11), 38 atoms in the conventional cell
Cell: a = 7.554 Å, b = 6.494 Å, c = 10.826 Å, β = 95.42 °
Sn ×2 at 0.8546 0.7500 0.2010
Sn ×2 at 0.2561 0.7500 0.4594
Sn ×2 at 0.5000 0.0000 0.0000
P ×2 at 0.6952 0.7500 0.4795
P ×2 at 0.2636 0.7500 0.7742
P ×2 at 0.8130 0.2500 0.8795
O ×2 at 0.8616 0.2500 0.7427
O ×4 at 0.2686 0.0642 0.4364
O ×2 at 0.3470 0.7500 0.6542
O ×4 at 0.7095 0.0551 0.9066
O ×2 at 0.1700 0.2500 0.6203
O ×2 at 0.3785 0.2500 0.9099
O ×2 at 0.5096 0.7500 0.4093
O ×4 at 0.1567 0.5604 0.8002
O ×2 at 0.0004 0.2500 0.9481
O ×2 at 0.5740 0.2500 0.1176
Volume 264.4 Å³ per formula unit, formation energy −2.137 eV/atom

---

### AuNBr4
Space group P1 (No. 1), 12 atoms in the conventional cell
Cell: a = 4.626 Å, b = 6.473 Å, c = 11.155 Å, α = 87.86 °, β = 88.23 °, γ = 88.00 °
Au ×1 at 0.0275 0.0119 0.4809
Au ×1 at 0.5243 0.5152 0.9836
Br ×1 at 0.0777 0.7152 0.3600
Br ×1 at 0.9837 0.3262 0.6078
Br ×1 at 0.5550 0.8130 0.1197
Br ×1 at 0.4862 0.2195 0.8639
Br ×1 at 0.1851 0.3718 0.1321
Br ×1 at 0.8590 0.6733 0.8384
Br ×1 at 0.6898 0.1745 0.3407
Br ×1 at 0.3675 0.8579 0.6238
N ×1 at 0.8817 0.9367 0.0614
N ×1 at 0.3625 0.3849 0.5874
Volume 166.7 Å³ per formula unit, formation energy 0.663 eV/atom